Crystal structures (calculated, ±3 kJ/mol per atom)

Sr2YMn2AlO7
Space group Ima2 (No. 46), 52 atoms in the conventional cell
Cell: a = 21.809 Å, b = 5.786 Å, c = 5.603 Å
Sr ×8 at 0.8451 0.4766 0.0179; neighbours 8 O at 2.45–3.07 Å
Y ×4 at 0.0000 0.0000 0.5035; neighbours 8 O at 2.24–2.93 Å
Mn ×8 at 0.9169 0.5015 0.5179; neighbours 5 O at 2.05–2.16 Å
Al ×4 at 0.7500 0.9231 0.9911; neighbours 4 O at 1.74–1.80 Å
O ×4 at 0.7500 0.6796 0.1885; neighbours 2 Al at 1.79 Å, 2 Sr at 2.57 Å
O ×8 at 0.9376 0.2883 0.2328; neighbours 2 Mn at 2.07–2.11 Å, 2 Y at 2.24–2.63 Å, 2 Sr at 2.59–2.99 Å
O ×8 at 0.9269 0.7035 0.8162; neighbours 2 Mn at 2.05 Å, 2 Y at 2.24–2.93 Å, 2 Sr at 2.49–3.07 Å
O ×8 at 0.8196 0.0645 0.0335; neighbours 1 Al at 1.74 Å, 1 Mn at 2.16 Å, 3 Sr at 2.45–2.95 Å
Volume 176.8 Å³ per formula unit, formation energy -3763 kJ/mol

MnAlW2O8
Space group P-1 (No. 2), 24 atoms in the conventional cell
Cell: a = 4.938 Å, b = 5.558 Å, c = 9.195 Å, α = 89.41 °, β = 87.97 °, γ = 89.22 °
Mn ×2 at 0.7562 0.6579 0.7402; neighbours 6 O at 2.00–2.20 Å
Al ×2 at 0.2720 0.3484 0.7415; neighbours 6 O at 1.79–2.04 Å
W ×2 at 0.2451 0.8207 0.0023; neighbours 6 O at 1.79–2.14 Å
W ×2 at 0.2234 0.8597 0.4938; neighbours 6 O at 1.86–2.08 Å, 1 W at 2.68 Å
O ×2 at 0.3859 0.6038 0.8749; neighbours 1 W at 1.80 Å, 1 Al at 1.99 Å, 1 Mn at 2.19 Å
O ×2 at 0.1333 0.6213 0.6294; neighbours 1 W at 1.86 Å, 1 Al at 1.95 Å, 1 Mn at 2.10 Å
O ×2 at 0.4182 0.1107 0.3965; neighbours 2 W at 1.90–2.08 Å, 1 Mn at 2.00 Å
O ×2 at 0.0590 0.1084 0.1097; neighbours 2 W at 1.89–2.08 Å, 1 Mn at 2.14 Å
O ×2 at 0.9372 0.3654 0.8683; neighbours 1 W at 1.79 Å, 1 Al at 1.99 Å, 1 Mn at 2.20 Å
O ×2 at 0.5921 0.3585 0.6435; neighbours 1 Al at 1.79 Å, 1 W at 1.95 Å, 1 Mn at 2.08 Å
O ×2 at 0.4319 0.1178 0.8908; neighbours 2 W at 1.94–2.14 Å, 1 Al at 2.04 Å
O ×2 at 0.0929 0.1327 0.6319; neighbours 1 Al at 1.83 Å, 2 W at 1.98–2.07 Å
Volume 126.1 Å³ per formula unit, formation energy -2808 kJ/mol

MnAlW2O8
Space group Pc (No. 7), 24 atoms in the conventional cell
Cell: a = 4.984 Å, b = 5.564 Å, c = 10.310 Å, β = 117.78 °
Mn ×2 at 0.5012 0.8432 0.2530; neighbours 6 O at 2.03–2.20 Å
Al ×2 at 0.0004 0.8311 0.7535; neighbours 6 O at 1.83–2.01 Å
W ×2 at 0.2467 0.3326 0.0034; neighbours 6 O at 1.82–2.12 Å
W ×2 at 0.7441 0.6750 0.9999; neighbours 6 O at 1.80–2.10 Å
O ×2 at 0.2538 0.1054 0.8762; neighbours 1 W at 1.83 Å, 1 Al at 2.01 Å, 1 Mn at 2.16 Å
O ×2 at 0.7583 0.1022 0.6301; neighbours 1 W at 1.80 Å, 1 Al at 1.98 Å, 1 Mn at 2.20 Å
O ×2 at 0.8264 0.6103 0.3924; neighbours 2 W at 1.89–2.08 Å, 1 Mn at 2.05 Å
O ×2 at 0.1883 0.6168 0.1048; neighbours 2 W at 1.99 Å, 1 Mn at 2.03 Å
O ×2 at 0.7863 0.8605 0.8570; neighbours 1 Al at 1.83 Å, 1 W at 1.89 Å, 1 Mn at 2.11 Å
O ×2 at 0.2060 0.8568 0.6375; neighbours 1 W at 1.82 Å, 1 Al at 1.91 Å, 1 Mn at 2.18 Å
O ×2 at 0.3015 0.6132 0.8792; neighbours 1 Al at 1.89 Å, 2 W at 1.99–2.12 Å
O ×2 at 0.6870 0.3825 0.1131; neighbours 1 Al at 1.96 Å, 2 W at 1.96–2.10 Å
Volume 126.5 Å³ per formula unit, formation energy -2780 kJ/mol